# Crystal structure (computed, ±5 kJ/mol per atom)

CaSi2
Space group P-3m1 (No. 164), 3 atoms in the conventional cell
Cell: a = 3.849 Å, c = 4.993 Å
Ca ×1; neighbours 6 Si at 3.03 Å, 6 Ca at 3.85 Å
Si ×2; neighbours 3 Si at 2.39 Å, 3 Ca at 3.03 Å
Volume 64.1 Å³ per formula unit, formation energy -102 kJ/mol

* * *

# Crystal structures (±3 kJ/mol per atom)

LiCo2P3O12
Space group P-1 (No. 2), 36 atoms in the conventional cell
Cell: a = 7.999 Å, b = 8.043 Å, c = 8.181 Å, α = 60.89 °, β = 61.65 °, γ = 60.42 °
Li ×1 at 0.0000 0.0000 0.0000; neighbours 4 O at 2.14–2.31 Å
Li ×1 at 0.5000 0.5000 0.5000; neighbours 6 O at 2.10–2.32 Å
Co ×2 at 0.8635 0.8590 0.4322; neighbours 6 O at 1.79–1.91 Å
Co ×2 at 0.6335 0.6350 0.0828; neighbours 6 O at 1.81–1.86 Å
P ×2 at 0.2526 0.9597 0.2549; neighbours 4 O at 1.49–1.55 Å
P ×2 at 0.9692 0.5293 0.2493; neighbours 4 O at 1.53 Å
P ×2 at 0.5385 0.2481 0.2463; neighbours 4 O at 1.52–1.55 Å
O ×2 at 0.6663 0.8809 0.9140; neighbours 1 P at 1.49 Å, 1 Co at 1.84 Å
O ×2 at 0.4674 0.6725 0.9666; neighbours 1 P at 1.55 Å, 1 Co at 1.81 Å
O ×2 at 0.0559 0.9867 0.2375; neighbours 1 P at 1.54 Å, 1 Co at 1.90 Å, 1 Li at 2.14 Å
O ×2 at 0.8706 0.4827 0.9484; neighbours 1 P at 1.53 Å, 1 Co at 1.83 Å
O ×2 at 0.4002 0.7432 0.2648; neighbours 1 P at 1.54 Å, 1 Co at 1.86 Å, 1 Li at 2.10 Å
O ×2 at 0.2282 0.9547 0.4570; neighbours 1 P at 1.55 Å, 1 Co at 1.79 Å
O ×2 at 0.9947 0.6827 0.2867; neighbours 1 P at 1.53 Å, 1 Co at 1.87 Å
O ×2 at 0.7542 0.6172 0.2381; neighbours 1 P at 1.53 Å, 1 Co at 1.85 Å, 1 Li at 2.32 Å
O ×2 at 0.5980 0.3908 0.2665; neighbours 1 P at 1.54 Å, 1 Co at 1.86 Å, 1 Li at 2.14 Å
O ×2 at 0.6685 0.7422 0.6023; neighbours 1 P at 1.52 Å, 1 Co at 1.83 Å
O ×2 at 0.2962 0.9604 0.7416; neighbours 1 P at 1.53 Å, 1 Co at 1.91 Å, 1 Li at 2.31 Å
O ×2 at 0.0263 0.6780 0.5890; neighbours 1 P at 1.54 Å, 1 Co at 1.83 Å
Volume 190.2 Å³ per formula unit, formation energy -3235 kJ/mol

---

BaCaTbBiO6
Space group P-1 (No. 2), 20 atoms in the conventional cell
Cell: a = 5.919 Å, b = 5.940 Å, c = 8.472 Å, α = 90.11 °, β = 90.06 °, γ = 90.08 °
Ba ×2 at 0.9907 0.9779 0.7500; neighbours 10 O at 2.66–3.24 Å
Ca ×2 at 0.4924 0.4742 0.7485; neighbours 7 O at 2.38–3.15 Å
Tb ×1 at 0.5000 0.0000 0.0000; neighbours 6 O at 2.21–2.29 Å
Tb ×1 at 0.0000 0.5000 0.5000; neighbours 6 O at 2.21–2.29 Å
Bi ×1 at 0.0000 0.5000 0.0000; neighbours 6 O at 2.06–2.11 Å
Bi ×1 at 0.5000 0.0000 0.5000; neighbours 6 O at 2.06–2.11 Å
O ×2 at 0.1923 0.7890 0.0145; neighbours 1 Bi at 2.06 Å, 1 Tb at 2.21 Å, 2 Ba at 2.66–2.78 Å
O ×2 at 0.3168 0.2942 0.4435; neighbours 1 Bi at 2.11 Å, 1 Tb at 2.29 Å, 2 Ca at 2.41–2.98 Å, 1 Ba at 2.93 Å
O ×2 at 0.2921 0.3144 0.0590; neighbours 1 Bi at 2.11 Å, 1 Tb at 2.29 Å, 2 Ca at 2.42–3.04 Å, 1 Ba at 2.91 Å
O ×2 at 0.2106 0.8068 0.4888; neighbours 1 Bi at 2.06 Å, 1 Tb at 2.21 Å, 2 Ba at 2.68–2.76 Å, 1 Ca at 3.15 Å
O ×2 at 0.4519 0.0718 0.7403; neighbours 1 Bi at 2.10 Å, 1 Tb at 2.26 Å, 1 Ca at 2.40 Å, 2 Ba at 2.79–3.24 Å
O ×2 at 0.0901 0.4787 0.7600; neighbours 1 Bi at 2.11 Å, 1 Tb at 2.27 Å, 1 Ca at 2.38 Å, 2 Ba at 3.02 Å
Volume 148.9 Å³ per formula unit, formation energy -2568 kJ/mol